## Crystal structures (calculated, ±6 kJ/mol per atom)

### NaUH9Se2O12
Space group P2_1/c (No. 14), 100 atoms in the conventional cell
Cell: a = 8.811 Å, b = 10.524 Å, c = 13.640 Å, β = 115.32 °
Na ×4 at 0.1138 0.4116 0.2175; neighbours 5 O at 2.30–2.38 Å
U ×4 at 0.4521 0.7000 0.1477; neighbours 7 O at 1.79–2.43 Å
H ×4 at 0.1182 0.1849 0.0213; neighbours 1 O at 0.99 Å
H ×4 at 0.8560 0.3014 0.2599; neighbours 1 O at 0.97 Å
H ×4 at 0.8694 0.1940 0.1938; neighbours 1 O at 0.98 Å
H ×4 at 0.9447 0.3396 0.0071; neighbours 1 O at 0.97 Å
H ×4 at 0.1006 0.3832 0.9965; neighbours 1 O at 0.98 Å
H ×4 at 0.3712 0.5724 0.3518; neighbours 1 O at 0.97 Å
H ×4 at 0.2827 0.5603 0.4274; neighbours 1 O at 0.97 Å
H ×4 at 0.7855 0.5410 0.1250; neighbours 1 O at 0.98 Å
H ×4 at 0.9327 0.6392 0.1663; neighbours 1 O at 0.98 Å
Se ×4 at 0.5018 0.3686 0.1029; neighbours 3 O at 1.67–1.71 Å
Se ×4 at 0.2524 0.0124 0.1221; neighbours 3 O at 1.67–1.75 Å
O ×4 at 0.2613 0.6105 0.1109; neighbours 1 U at 1.80 Å
O ×4 at 0.6509 0.7789 0.1922; neighbours 1 U at 1.79 Å, 1 Na at 2.36 Å
O ×4 at 0.5828 0.5188 0.1208; neighbours 1 Se at 1.71 Å, 1 U at 2.34 Å
O ×4 at 0.6185 0.3145 0.2305; neighbours 1 Se at 1.70 Å, 1 U at 2.34 Å
O ×4 at 0.5975 0.2986 0.0347; neighbours 1 Se at 1.67 Å, 1 U at 2.34 Å
O ×4 at 0.4359 0.0907 0.1813; neighbours 1 Se at 1.68 Å, 1 U at 2.40 Å
O ×4 at 0.2965 0.8898 0.0607; neighbours 1 Se at 1.67 Å, 1 U at 2.43 Å
O ×4 at 0.1515 0.1012 0.0028; neighbours 1 H at 0.99 Å, 1 Se at 1.75 Å
O ×4 at 0.9396 0.2605 0.2421; neighbours 2 H at 0.97 Å, 1 Na at 2.33 Å
O ×4 at 0.0660 0.3330 0.0440; neighbours 2 H at 0.97 Å, 1 Na at 2.37 Å
O ×4 at 0.2632 0.5542 0.3518; neighbours 2 H at 0.97 Å, 1 Na at 2.30 Å
O ×4 at 0.8944 0.5600 0.1259; neighbours 2 H at 0.98 Å, 1 Na at 2.38 Å
Volume 285.8 Å³ per formula unit, formation energy -3624 kJ/mol

---

### MgV6O5F19
Space group P1 (No. 1), 31 atoms in the conventional cell
Cell: a = 5.109 Å, b = 5.433 Å, c = 14.178 Å, α = 81.03 °, β = 89.87 °, γ = 88.55 °
Mg ×1 at 0.5177 0.4738 0.2324; neighbours 5 F at 1.90–2.08 Å, 1 O at 2.14 Å
V ×1 at 0.9527 0.9414 0.0003; neighbours 2 O at 1.58–2.44 Å, 4 F at 1.72–1.94 Å
V ×1 at 0.4815 0.8750 0.3438; neighbours 1 O at 1.68 Å, 5 F at 1.74–2.16 Å
V ×1 at 0.0220 0.7422 0.6653; neighbours 2 O at 1.59–2.14 Å, 4 F at 1.72–2.33 Å
V ×1 at 0.4511 0.4601 0.9793; neighbours 2 O at 1.57–2.39 Å, 4 F at 1.72–1.92 Å
V ×1 at 0.0044 0.3202 0.3514; neighbours 5 F at 1.76–2.02 Å, 1 O at 2.05 Å
V ×1 at 0.5056 0.2401 0.6655; neighbours 2 O at 1.60–2.21 Å, 4 F at 1.72–2.24 Å
O ×1 at 0.2004 0.9790 0.6391; neighbours 2 V at 1.59–2.21 Å
O ×1 at 0.3209 0.4817 0.6369; neighbours 2 V at 1.60–2.14 Å
O ×1 at 0.2255 0.2995 0.9485; neighbours 2 V at 1.57–2.44 Å
O ×1 at 0.7867 0.7025 0.0334; neighbours 2 V at 1.58–2.39 Å
O ×1 at 0.3304 0.1493 0.3040; neighbours 2 V at 1.68–2.05 Å, 1 Mg at 2.14 Å
F ×1 at 0.2692 0.7752 0.9634; neighbours 2 V at 1.91–1.94 Å
F ×1 at 0.7242 0.8764 0.7028; neighbours 2 V at 1.79–2.24 Å
F ×1 at 0.1220 0.9897 0.1013; neighbours 1 V at 1.73 Å
F ×1 at 0.3959 0.7850 0.4627; neighbours 1 V at 1.74 Å
F ×1 at 0.1251 0.6227 0.7812; neighbours 1 V at 1.75 Å
F ×1 at 0.6014 0.8231 0.2190; neighbours 1 V at 1.93 Å, 1 Mg at 1.94 Å
F ×1 at 0.9078 0.6897 0.5562; neighbours 1 V at 1.72 Å
F ×1 at 0.6314 0.5414 0.8772; neighbours 1 V at 1.72 Å
F ×1 at 0.2155 0.6253 0.3058; neighbours 2 V at 2.02–2.07 Å, 1 Mg at 2.08 Å
F ×1 at 0.6794 0.5152 0.3635; neighbours 2 V at 1.97–2.16 Å, 1 Mg at 2.08 Å
F ×1 at 0.7978 0.3716 0.6998; neighbours 2 V at 1.77–2.33 Å
F ×1 at 0.3805 0.4540 0.1075; neighbours 1 V at 1.85 Å, 1 Mg at 1.92 Å
F ×1 at 0.1161 0.2951 0.4696; neighbours 1 V at 1.76 Å
F ×1 at 0.3950 0.1311 0.7805; neighbours 1 V at 1.74 Å
F ×1 at 0.8666 0.3495 0.2218; neighbours 1 Mg at 1.90 Å, 1 V at 1.95 Å
F ×1 at 0.6082 0.1752 0.5559; neighbours 1 V at 1.72 Å
F ×1 at 0.8838 0.0231 0.8806; neighbours 1 V at 1.72 Å
F ×1 at 0.7008 0.1960 0.0230; neighbours 2 V at 1.92 Å
F ×1 at 0.8051 0.0125 0.3741; neighbours 2 V at 1.91–1.96 Å
Volume 388.6 Å³ per formula unit, formation energy -8280 kJ/mol

---

## Crystal structures (±0.03 eV/atom)

CrV3O8
Space group P1 (No. 1), 12 atoms in the conventional cell
Cell: a = 5.336 Å, b = 5.351 Å, c = 5.387 Å, α = 115.12 °, β = 107.32 °, γ = 105.71 °
V ×1 at 0.0181 0.7656 0.8271
V ×1 at 0.0809 0.3148 0.3525
V ×1 at 0.5581 0.5431 0.0882
Cr ×1 at 0.5426 0.0365 0.5700
O ×1 at 0.8437 0.8458 0.0809
O ×1 at 0.2345 0.7183 0.5622
O ×1 at 0.8420 0.3360 0.5720
O ×1 at 0.2265 0.2409 0.0910
O ×1 at 0.3375 0.2893 0.6295
O ×1 at 0.7241 0.2931 0.0298
O ×1 at 0.7507 0.7865 0.5292
O ×1 at 0.3411 0.7771 0.1145
Volume 118.1 Å³ per formula unit, formation energy −2.398 eV/atom

---

Ag8Cr3I2O12
Space group P6_3/m (No. 176), 50 atoms in the conventional cell
Cell: a = 9.395 Å, c = 10.189 Å
Cr ×6 at 0.7198 0.0043 0.7500
Ag ×12 at 0.3713 0.3707 0.0719
Ag ×2 at 0.3333 0.6667 0.2500
Ag ×2 at 0.0000 0.0000 0.0000
I ×4 at 0.6667 0.3333 0.0234
O ×6 at 0.1931 0.8459 0.7500
O ×12 at 0.9131 0.7425 0.8859
O ×6 at 0.9615 0.5232 0.7500
Volume 389.4 Å³ per formula unit, formation energy −0.968 eV/atom